Crystal structures (calculated, ±0.05 eV/atom)

H4SO5
Space group P2_1/c (No. 14), 40 atoms in the conventional cell
Cell: a = 7.017 Å, b = 6.907 Å, c = 8.099 Å, β = 106.40 °
H ×4 at 0.2242 0.6176 0.2751
H ×4 at 0.5951 0.8158 0.6006
H ×4 at 0.9050 0.3070 0.9142
H ×4 at 0.2680 0.8342 0.2053
S ×4 at 0.7497 0.6568 0.4563
O ×4 at 0.8346 0.9846 0.0881
O ×4 at 0.6729 0.5664 0.2872
O ×4 at 0.5589 0.7431 0.4902
O ×4 at 0.8837 0.8163 0.4564
O ×4 at 0.2296 0.6975 0.1737
Volume 94.1 Å³ per formula unit, formation energy -1.265 eV/atom

La3MnBi5
Space group P6_3/mcm (No. 193), 18 atoms in the conventional cell
Cell: a = 9.713 Å, c = 6.455 Å
La ×6 at 0.3798 0.0000 0.7500
Mn ×2 at 0.0000 0.0000 0.5000
Bi ×4 at 0.3333 0.6667 0.0000
Bi ×6 at 0.0000 0.2568 0.2500
Volume 263.7 Å³ per formula unit, formation energy -0.850 eV/atom
Same arrangement of atoms: Nd3TiSb5, ScU3Sb5, U3HfSb5, U3TiSb5

Li4Co5Fe3O16
Space group Cm (No. 8), 56 atoms in the conventional cell
Cell: a = 9.643 Å, b = 5.598 Å, c = 9.044 Å, β = 90.38 °
Li ×2 at 0.8321 0.5000 0.8955
Li ×2 at 0.4977 0.5000 0.9987
Li ×2 at 0.4998 0.5000 0.4963
Li ×2 at 0.1657 0.5000 0.3919
Fe ×2 at 0.6699 0.5000 0.2118
Fe ×4 at 0.0846 0.2558 0.7125
Co ×4 at 0.9136 0.2553 0.2130
Co ×2 at 0.8357 0.5000 0.4823
Co ×2 at 0.3295 0.5000 0.7135
Co ×2 at 0.1684 0.5000 0.9856
O ×4 at 0.9204 0.2487 0.6009
O ×2 at 0.9793 0.5000 0.3399
O ×2 at 0.8308 0.5000 0.1050
O ×2 at 0.5010 0.5000 0.3074
O ×2 at 0.5013 0.5000 0.8094
O ×4 at 0.7591 0.2820 0.3419
O ×2 at 0.3353 0.5000 0.0986
O ×2 at 0.6672 0.5000 0.6042
O ×4 at 0.2387 0.2806 0.8410
O ×2 at 0.1649 0.5000 0.6034
O ×4 at 0.0847 0.2470 0.1018
O ×2 at 0.0193 0.5000 0.8417
Volume 244.1 Å³ per formula unit, formation energy -1.505 eV/atom

K5NaRuI2O22
Space group Cc (No. 9), 124 atoms in the conventional cell
Cell: a = 24.916 Å, b = 7.084 Å, c = 11.051 Å, β = 91.41 °
K ×4 at 0.3585 0.8542 0.7831
K ×4 at 0.2486 0.3875 0.8266
K ×4 at 0.4282 0.6968 0.4445
K ×4 at 0.1531 0.2563 0.0760
K ×4 at 0.4880 0.1835 0.6407
Na ×4 at 0.0763 0.8383 0.1953
Ru ×4 at 0.2338 0.2074 0.5091
I ×4 at 0.3513 0.2372 0.5887
I ×4 at 0.1220 0.8464 0.8920
O ×4 at 0.3001 0.3050 0.4545
O ×4 at 0.1504 0.8794 0.0506
O ×4 at 0.4029 0.3605 0.5104
O ×4 at 0.0452 0.9106 0.9743
O ×4 at 0.3809 0.2181 0.7384
O ×4 at 0.0852 0.7732 0.7577
O ×4 at 0.4925 0.5273 0.7568
O ×4 at 0.4821 0.9650 0.8681
O ×4 at 0.3291 0.5104 0.6673
O ×4 at 0.1318 0.0880 0.8508
O ×4 at 0.3662 0.0044 0.5334
O ×4 at 0.0945 0.5658 0.9580
O ×4 at 0.4727 0.1720 0.2179
O ×4 at 0.0764 0.5612 0.0672
O ×4 at 0.2807 0.1613 0.6498
O ×4 at 0.1860 0.7315 0.8525
O ×4 at 0.2652 0.7316 0.6495
O ×4 at 0.2975 0.3657 0.0870
O ×4 at 0.4542 0.3436 0.2332
O ×4 at 0.0468 0.0822 0.0152
O ×4 at 0.2087 0.4171 0.5650
O ×4 at 0.2384 0.0168 0.9529
Volume 487.5 Å³ per formula unit, formation energy -0.669 eV/atom


Crystal structures (±0.05 eV per atom)

### Ag2ZnO4
Space group P2_1/c (No. 14), 28 atoms in the conventional cell
Cell: a = 3.229 Å, b = 10.463 Å, c = 9.838 Å, β = 101.65 °
Zn ×4 at 0.7603 0.1606 0.2352
Ag ×4 at 0.1815 0.3870 0.4400
Ag ×4 at 0.7934 0.6116 0.9181
O ×4 at 0.9030 0.5486 0.1147
O ×4 at 0.5521 0.2440 0.0400
O ×4 at 0.1653 0.0447 0.1288
O ×4 at 0.2538 0.2037 0.7650
Volume 81.4 Å³ per formula unit, formation energy -2.88 eV per formula unit

### NaLaH2S2O9
Space group P3_1 (No. 144), 45 atoms in the conventional cell
Cell: a = 6.994 Å, c = 12.881 Å
Na ×3 at 0.7973 0.6590 0.8424
La ×3 at 0.9140 0.2311 0.0066
H ×3 at 0.4190 0.6574 0.9997
H ×3 at 0.4293 0.7419 0.5943
S ×3 at 0.3504 0.1084 0.9202
S ×3 at 0.8878 0.2111 0.7599
O ×3 at 0.4433 0.3023 0.3575
O ×3 at 0.4505 0.2945 0.8468
O ×3 at 0.6015 0.5237 0.1587
O ×3 at 0.5646 0.4823 0.6432
O ×3 at 0.4195 0.6916 0.3034
O ×3 at 0.8616 0.0746 0.3306
O ×3 at 0.8546 0.0330 0.8322
O ×3 at 0.6928 0.7849 0.5229
O ×3 at 0.7255 0.8092 0.0276
Volume 181.9 Å³ per formula unit, formation energy -31.84 eV per formula unit